# Relaxed crystal structures (computed, from a machine-learned potential, ±1.2 kcal/mol per atom)

Rb3NaMgMo2O8
Space group P1 (No. 1), 15 atoms in the conventional cell
Cell: a = 5.843 Å, b = 5.880 Å, c = 8.672 Å, α = 76.58 °, β = 78.10 °, γ = 62.46 °
Rb ×1 at 0.7219 0.7131 0.3676
Rb ×1 at 0.2970 0.3056 0.6491
Rb ×1 at 0.8812 0.8877 0.9699
Na ×1 at 0.9950 0.0210 0.5309
Mg ×1 at 0.1234 0.1200 0.2057
Mo ×1 at 0.4173 0.4071 0.2017
Mo ×1 at 0.6042 0.6085 0.7852
O ×1 at 0.2225 0.7455 0.2556
O ×1 at 0.2324 0.2245 0.3661
O ×1 at 0.7511 0.2160 0.2739
O ×1 at 0.7666 0.3067 0.7145
O ×1 at 0.7761 0.7903 0.6838
O ×1 at 0.2901 0.7773 0.7229
O ×1 at 0.3115 0.2960 0.0468
O ×1 at 0.6096 0.5807 0.9931
Volume 255.2 Å³ per formula unit, formation energy -719 kcal/mol

GaSeBr7
Space group Pc (No. 7), 18 atoms in the conventional cell
Cell: a = 6.499 Å, b = 6.485 Å, c = 14.326 Å, β = 101.39 °
Ga ×2 at 0.6655 0.0043 0.5005
Se ×2 at 0.9498 0.4204 0.6633
Br ×2 at 0.8107 0.3764 0.2674
Br ×2 at 0.0064 0.8853 0.9997
Br ×2 at 0.5732 0.8825 0.1419
Br ×2 at 0.4441 0.8440 0.8709
Br ×2 at 0.6335 0.3520 0.9896
Br ×2 at 0.2182 0.6264 0.6326
Br ×2 at 0.1458 0.1953 0.7709
Volume 295.9 Å³ per formula unit, formation energy -108 kcal/mol

CaCe2Te4
Space group I-42d (No. 122), 28 atoms in the conventional cell
Cell: a = 9.466 Å, c = 9.599 Å
Ca ×4 at 0.5000 0.5000 0.5000
Ce ×8 at 0.7500 0.1249 0.3750
Te ×16 at 0.1784 0.9254 0.6972
Volume 215.0 Å³ per formula unit, formation energy -287 kcal/mol

Ti2Ta2Co2C
Space group I-4m2 (No. 119), 56 atoms in the conventional cell
Cell: a = 8.116 Å, c = 11.422 Å
Ta ×4 at 0.0000 0.0000 0.8119
Ta ×8 at 0.8111 0.6889 0.2500
Ta ×4 at 0.0000 0.5000 0.4382
Ti ×8 at 0.5000 0.2493 0.1238
Ti ×8 at 0.1857 0.8143 0.0000
Co ×8 at 0.0000 0.1670 0.4144
Co ×8 at 0.5000 0.8316 0.3340
C ×8 at 0.0000 0.7508 0.1231
Volume 94.1 Å³ per formula unit, formation energy -79 kcal/mol

Li2Cr5B3O13
Space group P2_1/m (No. 11), 46 atoms in the conventional cell
Cell: a = 9.410 Å, b = 3.000 Å, c = 15.625 Å, β = 102.94 °
Li ×2 at 0.4944 0.7500 0.2761
Li ×2 at 0.5960 0.2500 0.4521
Cr ×2 at 0.8580 0.7500 0.4817
Cr ×2 at 0.3405 0.7500 0.8786
Cr ×2 at 0.9570 0.2500 0.6829
Cr ×2 at 0.1128 0.2500 0.9596
Cr ×2 at 0.1651 0.2500 0.1815
B ×2 at 0.7681 0.2500 0.3112
B ×2 at 0.3632 0.7500 0.0863
B ×2 at 0.3262 0.2500 0.3849
O ×2 at 0.7638 0.2500 0.4012
O ×2 at 0.5087 0.7500 0.0916
O ×2 at 0.6466 0.2500 0.2472
O ×2 at 0.0928 0.7500 0.7032
O ×2 at 0.2132 0.2500 0.8657
O ×2 at 0.2667 0.7500 0.0033
O ×2 at 0.3067 0.7500 0.1608
O ×2 at 0.9518 0.2500 0.5551
O ×2 at 0.4457 0.2500 0.3537
O ×2 at 0.3235 0.2500 0.4731
O ×2 at 0.8105 0.7500 0.6759
O ×2 at 0.9424 0.2500 0.7991
O ×2 at 0.0308 0.2500 0.0664
Volume 214.9 Å³ per formula unit, formation energy -1288 kcal/mol

Na21Ca10Nb2P15S3O72
Space group P1 (No. 1), 123 atoms in the conventional cell
Cell: a = 9.062 Å, b = 9.096 Å, c = 21.730 Å, α = 89.35 °, β = 89.10 °, γ = 60.76 °
Na: neighbours 5 to 8 O at 2.21–3.03 Å
Ca: neighbours 6 to 7 O at 2.22–3.05 Å
Nb: neighbours 6 O at 1.93–2.00 Å
P: neighbours 4 O at 1.50–1.62 Å
S: neighbours 4 O at 1.46–1.49 Å
O: neighbours 0 to 1 P at 1.50–1.62 Å, 0 to 2 Ca at 2.22–3.05 Å, 1 to 4 Na at 2.21–3.03 Å, 0 to 1 S at 1.46–1.49 Å, 0 to 1 Nb at 1.93–2.00 Å
Volume 1562.8 Å³ per formula unit, formation energy -7728 kcal/mol

MgCr2Si3O12
Space group I4_1/acd (No. 142), 144 atoms in the conventional cell, origin choice 2
Cell: a = 11.390 Å, c = 11.608 Å
Mg ×8 at 0.0000 0.2500 0.6250
Cr ×16 at 0.7500 0.7500 0.2500
Si ×8 at 0.5000 0.2500 0.1250
Si ×16 at 0.8780 0.5000 0.2500
O ×32 at 0.5471 0.1541 0.0324
O ×32 at 0.7892 0.8954 0.7056
O ×32 at 0.8028 0.7112 0.3992
Volume 188.3 Å³ per formula unit, formation energy -976 kcal/mol

BaSrInBiO6
Space group P4_2 (No. 77), 40 atoms in the conventional cell
Cell: a = 8.316 Å, c = 8.310 Å
Ba ×2 at 0.5000 0.5000 0.0157
Ba ×2 at 0.0000 0.0000 0.4840
Sr ×2 at 0.5000 0.0000 0.4998
Sr ×2 at 0.0000 0.5000 0.5021
In ×4 at 0.7501 0.7499 0.2501
Bi ×4 at 0.2501 0.2499 0.7501
O ×4 at 0.4960 0.7182 0.2792
O ×4 at 0.5041 0.7857 0.7153
O ×4 at 0.7171 0.7835 0.9959
O ×4 at 0.2838 0.7827 0.0041
O ×4 at 0.0041 0.7820 0.2203
O ×4 at 0.9958 0.7139 0.7840
Volume 143.7 Å³ per formula unit, formation energy -505 kcal/mol